Relaxed crystal structures (computed, ±1.2 kcal/mol per atom)

Ga2WO6
Space group C2/c (No. 15), 72 atoms in the conventional cell
Cell: a = 13.993 Å, b = 12.358 Å, c = 4.929 Å, β = 96.49 °
Ga ×4 at 0.0000 0.1561 0.7500; neighbours 6 O at 1.93–2.06 Å
Ga ×4 at 0.0000 0.6958 0.7500; neighbours 6 O at 1.92–2.03 Å
Ga ×8 at 0.3676 0.5752 0.2034; neighbours 4 O at 1.81–1.86 Å
W ×8 at 0.1689 0.3283 0.8929; neighbours 6 O at 1.79–2.40 Å
O ×8 at 0.4110 0.4472 0.3757; neighbours 3 Ga at 1.81–1.93 Å
O ×8 at 0.2553 0.3006 0.2059; neighbours 2 W at 1.88–2.00 Å
O ×8 at 0.0795 0.1880 0.0891; neighbours 3 Ga at 1.83–2.03 Å, 1 W at 2.40 Å
O ×8 at 0.0849 0.3979 0.0809; neighbours 1 W at 1.80 Å, 1 Ga at 1.92 Å
O ×8 at 0.9200 0.2780 0.8964; neighbours 1 W at 1.89 Å, 2 Ga at 1.99–2.06 Å
O ×8 at 0.7633 0.4285 0.7657; neighbours 1 W at 1.79 Å, 1 Ga at 1.86 Å
Volume 105.9 Å³ per formula unit, formation energy -452 kcal/mol

---

Mg14CeZr
Space group P-6m2 (No. 187), 16 atoms in the conventional cell
Cell: a = 6.550 Å, c = 10.207 Å
Ce ×1 at 0.0000 0.0000 0.5000; neighbours 12 Mg at 3.25–3.28 Å
Mg ×3 at 0.9993 0.4997 0.0000; neighbours 10 Mg at 3.11–3.28 Å, 2 Zr at 3.27 Å
Mg ×3 at 0.0155 0.5078 0.5000; neighbours 10 Mg at 3.12–3.43 Å, 2 Ce at 3.28 Å
Mg ×6 at 0.1668 0.8332 0.2413; neighbours 10 Mg at 3.11–3.28 Å, 1 Zr at 3.11 Å, 1 Ce at 3.25 Å
Mg ×2 at 0.6667 0.3333 0.2584; neighbours 12 Mg at 3.16–3.28 Å
Zr ×1 at 0.0000 0.0000 0.0000; neighbours 12 Mg at 3.11–3.27 Å
Volume 379.2 Å³ per formula unit, formation energy 16 kcal/mol

---

IrTe2
Space group C2/m (No. 12), 18 atoms in the conventional cell
Cell: a = 19.926 Å, b = 3.993 Å, c = 5.292 Å, β = 90.85 °
Te ×4 at 0.8788 0.0000 0.2874; neighbours 3 Ir at 2.62–2.65 Å, 1 Te at 3.19 Å
Te ×4 at 0.7791 0.0000 0.7545; neighbours 3 Ir at 2.66–2.73 Å, 1 Te at 3.19 Å
Te ×4 at 0.5445 0.0000 0.2213; neighbours 3 Ir at 2.59–2.64 Å, 1 Te at 2.92 Å
Ir ×2 at 0.5000 0.5000 0.5000; neighbours 6 Te at 2.64 Å
Ir ×4 at 0.8401 0.5000 0.9991; neighbours 6 Te at 2.59–2.73 Å
Volume 70.2 Å³ per formula unit, formation energy -22 kcal/mol

---

AlP
Space group P1 (No. 1), 8 atoms in the conventional cell
Cell: a = 3.825 Å, b = 6.736 Å, c = 7.123 Å, α = 65.04 °, β = 81.62 °, γ = 86.79 °
Al ×1 at 0.4569 0.3495 0.5056; neighbours 3 P at 2.36–2.40 Å, 2 Al at 2.71–3.02 Å
Al ×1 at 0.6060 0.7202 0.1510; neighbours 2 P at 2.32–2.35 Å, 3 Al at 2.58–2.84 Å
Al ×1 at 0.5151 0.3939 0.0623; neighbours 3 P at 2.35–2.39 Å, 3 Al at 2.58–3.02 Å
Al ×1 at 0.9093 0.7394 0.7560; neighbours 3 P at 2.37 Å, 2 Al at 2.76–2.84 Å
P ×1 at 0.1004 0.9392 0.0718; neighbours 1 P at 2.18 Å, 2 Al at 2.32–2.35 Å
P ×1 at 0.9655 0.1234 0.5438; neighbours 1 P at 2.25 Å, 3 Al at 2.38–2.40 Å
P ×1 at 0.4440 0.5591 0.7014; neighbours 4 Al at 2.36–2.39 Å
P ×1 at 0.0028 0.1755 0.2081; neighbours 2 P at 2.18–2.25 Å, 2 Al at 2.35–2.39 Å
Volume 41.2 Å³ per formula unit, formation energy -10 kcal/mol